# Crystal structures of WPO4 (calculated, from a machine-learned potential, ±4 kJ/mol)

1) Pnma, 69.5 Å³ per formula unit, relative energy 0.0 kJ/mol; a = 9.721 Å, b = 5.732 Å, c = 4.990 Å
   P: 4 O at 1.50–1.58 Å
   W: 6 O at 2.06–2.16 Å
   O: 1 P at 1.50–1.58 Å, 1 to 2 W at 2.06–2.16 Å

2) Cc, 69.8 Å³ per formula unit, relative energy 48.5 kJ/mol; a = 18.443 Å, b = 4.968 Å, c = 14.715 Å, β = 124.0 °
   P: 4 O at 1.44–1.61 Å
   W: 4 to 6 O at 1.98–2.22 Å, 1 to 2 W at 2.59–2.86 Å
   O: 1 P at 1.44–1.61 Å, 0 to 2 W at 1.98–2.22 Å


# Crystal structures of WPO5 (±5 kJ/mol)

1) C2/c, 86.1 Å³ per formula unit, energy above the lowest 68.1 kJ/mol; a = 7.090 Å, b = 11.948 Å, c = 8.867 Å, β = 113.4 °
   P (0.287, 0.625, 0.324): 4 O at 1.52–1.55 Å
   W (0.250, 0.750, 0.000): 6 O at 1.87–2.03 Å
   W (0.000, 0.500, 0.500): 6 O at 1.87–2.01 Å
   O (0.486, 0.639, 0.069): 1 P at 1.52 Å, 1 W at 2.03 Å
   O (0.917, 0.625, 0.585): 2 W at 1.87 Å
   O (0.241, 0.478, 0.710): 1 P at 1.55 Å, 1 W at 1.98 Å
   O (0.833, 0.609, 0.067): 1 P at 1.53 Å, 1 W at 2.01 Å
   O (0.716, 0.771, 0.712): 1 P at 1.54 Å, 1 W at 2.00 Å

2) Pnma, 97.7 Å³ per formula unit, energy above the lowest 12.1 kJ/mol; a = 11.205 Å, b = 5.278 Å, c = 6.606 Å
   P (0.655, 0.750, 0.972): 4 O at 1.52 Å
   W (0.440, 0.750, 0.333): 6 O at 1.85–1.99 Å
   O (0.087, 0.750, 0.328): 1 P at 1.53 Å, 1 W at 1.96 Å
   O (0.788, 0.750, 0.020): 1 P at 1.52 Å, 1 W at 1.95 Å
   O (0.874, 0.488, 0.353): 1 P at 1.52 Å, 1 W at 1.99 Å
   O (0.000, 0.500, 0.000): 2 W at 1.85 Å

3) Pna2_1, 97.3 Å³ per formula unit, energy above the lowest 12.0 kJ/mol; a = 11.206 Å, b = 6.597 Å, c = 5.264 Å
   P (0.155, 0.528, 0.514): 4 O at 1.52 Å
   W (0.439, 0.333, 0.506): 6 O at 1.85–2.00 Å
   O (0.997, 0.010, 0.243): 2 W at 1.85 Å
   O (0.122, 0.661, 0.290): 1 P at 1.52 Å, 1 W at 2.00 Å
   O (0.288, 0.481, 0.501): 1 P at 1.52 Å, 1 W at 1.96 Å
   O (0.413, 0.829, 0.004): 1 P at 1.53 Å, 1 W at 1.96 Å
   O (0.369, 0.134, 0.265): 1 P at 1.52 Å, 1 W at 1.99 Å

4) Pnma, 105.4 Å³ per formula unit, energy above the lowest 0.0 kJ/mol; a = 5.273 Å, b = 12.317 Å, c = 12.978 Å
   P (0.735, 0.369, 0.022): 4 O at 1.50–1.59 Å
   W (0.255, 0.600, 0.348): 6 O at 1.84–2.03 Å
   O (0.740, 0.560, 0.616): 1 P at 1.51 Å, 1 W at 2.02 Å
   O (0.988, 0.917, 0.258): 2 W at 1.84 Å
   O (0.753, 0.750, 0.167): 2 W at 1.85 Å
   O (0.020, 0.881, 0.471): 1 P at 1.51 Å, 1 W at 2.03 Å
   O (0.250, 0.250, 0.431): 2 P at 1.59 Å
   O (0.452, 0.383, 0.552): 1 P at 1.50 Å, 1 W at 2.03 Å


# Crystal structures of WRe3 (±3 kJ/mol)

a) P6_3/mmc, 59.9 Å³ per formula unit, relative energy 0.0 kJ/mol; a = 5.536 Å, c = 4.516 Å
   Re (0.332, 0.166, 0.750): 8 Re at 2.76–2.78 Å, 4 W at 2.77 Å
   W (0.667, 0.333, 0.250): 12 Re at 2.77 Å, 6 W at 3.91 Å

b) I4/mmm, 60.0 Å³ per formula unit, relative energy 5.7 kJ/mol; a = 3.912 Å, c = 7.843 Å
   Re (0.500, 0.000, 0.750): 8 Re at 2.77 Å, 4 W at 2.77 Å
   Re (0.500, 0.500, 0.000): 4 W at 2.77 Å, 8 Re at 2.77 Å
   W (0.000, 0.000, 0.000): 12 Re at 2.77 Å, 4 W at 3.91 Å


# Crystal structures of WS2 (±7 meV/atom)

a) C2, 65.4 Å³ per formula unit, energy above the lowest 781 meV/atom
   W: 4 S at 2.23–2.39 Å, 1 W at 2.69 Å
   S: 2 W at 2.28 Å
   S: 2 W at 2.23–2.39 Å
   S: 2 W at 2.28 Å
b) P6_3/mmc, 53.0 Å³ per formula unit, energy above the lowest 0 meV/atom
   W: 6 S at 2.40 Å
   S: 3 W at 2.40 Å
c) P-3m1, 72.5 Å³ per formula unit, energy above the lowest 18 meV/atom
   W: 6 S at 2.40 Å
   W: 6 S at 2.40 Å
   S: 3 W at 2.40 Å
   S: 3 W at 2.40 Å
   S: 3 W at 2.40 Å
   S: 3 W at 2.40 Å
d) R3m, 53.0 Å³ per formula unit, energy above the lowest 1 meV/atom
   W: 6 S at 2.40 Å
   S: 3 W at 2.40 Å
   S: 3 W at 2.40 Å
e) P-6m2, 79.3 Å³ per formula unit, energy above the lowest 24 meV/atom
   W: 6 S at 2.40 Å
   W: 6 S at 2.40 Å
   S: 3 W at 2.40 Å
   S: 3 W at 2.40 Å
   S: 3 W at 2.40 Å
f) P-6m2, 116.9 Å³ per formula unit, energy above the lowest 69 meV/atom
   W: 6 S at 2.40 Å
   S: 3 W at 2.40 Å
g) P-3m1, 91.7 Å³ per formula unit, energy above the lowest 36 meV/atom
   W: 6 S at 2.40 Å
   S: 3 W at 2.40 Å
   S: 3 W at 2.40 Å


# Crystal structures of WSi2O6

1) P-1, 108.1 Å³ per formula unit, energy above the lowest 68 meV/atom; a = 5.346 Å, b = 6.549 Å, c = 6.612 Å, α = 85.5 °, β = 74.3 °, γ = 76.0 °
   Si: 4 O at 1.59–1.67 Å
   W: 6 O at 1.92–2.15 Å
   O: 1 to 2 Si at 1.59–1.67 Å, 0 to 2 W at 1.92–2.15 Å

2) P2_1/c, 102.3 Å³ per formula unit, energy above the lowest 0 meV/atom; a = 5.160 Å, b = 18.515 Å, c = 8.574 Å, β = 92.7 °
   Si: 4 O at 1.58–1.68 Å
   W: 6 O at 1.91–2.19 Å, 1 W at 2.49 Å
   O: 1 to 2 Si at 1.58–1.68 Å, 0 to 2 W at 1.91–2.19 Å


# Crystal structures of WTe2Cl6 (±1.4 kcal/mol)

1) P2_1/c, 253.3 Å³ per formula unit, energy above the lowest 0.1 kcal/mol; a = 6.579 Å, b = 12.563 Å, c = 12.280 Å, β = 93.3 °
   Te: 2 Te at 2.68 Å
   W: 6 Cl at 2.27–2.40 Å
   Cl: 1 W at 2.27–2.40 Å
2) P-1, 243.3 Å³ per formula unit, energy above the lowest 0.0 kcal/mol; a = 6.205 Å, b = 7.525 Å, c = 10.905 Å, α = 101.3 °, β = 102.6 °, γ = 90.8 °
   Te: 2 Te at 2.69 Å
   W: 6 Cl at 2.27–2.38 Å
   Cl: 1 W at 2.27–2.38 Å